Crystal structures (computed, from a machine-learned potential, ±0.03 eV/atom)

### Mn3O4F2
Space group Pc (No. 7), 18 atoms in the conventional cell
Cell: a = 4.466 Å, b = 4.487 Å, c = 9.948 Å, β = 113.87 °
Mn ×2 at 0.9898 0.7164 0.9942; neighbours 4 O at 1.79–1.95 Å, 2 F at 1.96–1.98 Å
Mn ×2 at 0.6698 0.7188 0.6745; neighbours 4 O at 1.88–2.03 Å, 2 F at 1.99–2.19 Å
Mn ×2 at 0.3598 0.7520 0.3352; neighbours 4 O at 1.91–2.01 Å, 2 F at 1.99–2.19 Å
O ×2 at 0.0508 0.5331 0.8447; neighbours 3 Mn at 1.81–2.03 Å
O ×2 at 0.7108 0.5562 0.5089; neighbours 3 Mn at 1.79–2.01 Å
O ×2 at 0.3426 0.5695 0.1588; neighbours 3 Mn at 1.87–1.91 Å
O ×2 at 0.6424 0.0768 0.3349; neighbours 3 Mn at 1.89–1.95 Å
F ×2 at 0.2899 0.0372 0.9958; neighbours 3 Mn at 1.96–2.19 Å
F ×2 at 0.9441 0.0482 0.6530; neighbours 3 Mn at 1.98–2.19 Å
Volume 91.2 Å³ per formula unit, formation energy -2.124 eV/atom

### Sr20CoFe9Mo10O60
Space group P-1 (No. 2), 200 atoms in the conventional cell
Cell: a = 5.530 Å, b = 9.649 Å, c = 45.393 Å, α = 93.48 °, β = 90.00 °, γ = 90.00 °
Sr: neighbours 12 O at 2.60–2.98 Å
Fe: neighbours 6 O at 2.00–2.03 Å
Co: neighbours 6 O at 2.04 Å
Mo: neighbours 6 O at 1.89–1.94 Å
O: neighbours 1 Mo at 1.89–1.94 Å, 0 to 1 Fe at 2.00–2.03 Å, 4 Sr at 2.60–2.98 Å, 0 to 1 Co at 2.04 Å
Volume 1208.8 Å³ per formula unit, formation energy -2.587 eV/atom

### Sr3As2O8
Space group P2_1/c (No. 14), 26 atoms in the conventional cell
Cell: a = 5.898 Å, b = 10.427 Å, c = 9.374 Å, β = 128.81 °
Sr ×2 at 0.0000 0.0000 0.0000; neighbours 6 O at 2.43–2.57 Å
Sr ×4 at 0.8061 0.6407 0.8227; neighbours 6 O at 2.44–3.15 Å
As ×4 at 0.3217 0.6922 0.3202; neighbours 4 O at 1.67–1.69 Å
O ×4 at 0.6679 0.1542 0.7306; neighbours 1 As at 1.68 Å, 2 Sr at 2.52–2.57 Å
O ×4 at 0.2088 0.5921 0.1463; neighbours 1 As at 1.68 Å, 2 Sr at 2.45 Å
O ×4 at 0.3337 0.3502 0.5005; neighbours 1 As at 1.69 Å, 3 Sr at 2.51–3.15 Å
O ×4 at 0.8972 0.1742 0.1248; neighbours 1 As at 1.67 Å, 2 Sr at 2.43 Å
Volume 224.6 Å³ per formula unit, formation energy -2.578 eV/atom

### RbMg6CrO8
Space group Pm (No. 6), 16 atoms in the conventional cell
Cell: a = 6.574 Å, b = 4.064 Å, c = 7.418 Å, β = 90.14 °
Rb ×1 at 0.8732 0.5000 0.9985; neighbours 5 O at 2.61–2.73 Å
Mg ×1 at 0.9207 0.5000 0.4996; neighbours 5 O at 1.95–2.14 Å
Mg ×1 at 0.6037 0.0000 0.5005; neighbours 5 O at 2.00–2.08 Å
Mg ×1 at 0.4082 0.5000 0.2757; neighbours 5 O at 1.97–2.07 Å
Mg ×1 at 0.4091 0.5000 0.7253; neighbours 5 O at 1.96–2.07 Å
Mg ×1 at 0.1081 0.0000 0.2783; neighbours 5 O at 2.04–2.11 Å
Mg ×1 at 0.1091 0.0000 0.7209; neighbours 5 O at 2.04–2.11 Å
Cr ×1 at 0.4028 0.0000 0.0006; neighbours 5 O at 1.84–2.06 Å
O ×1 at 0.1102 0.5000 0.2976; neighbours 4 Mg at 1.95–2.04 Å, 1 Rb at 2.71 Å
O ×1 at 0.1115 0.5000 0.7013; neighbours 4 Mg at 1.95–2.04 Å, 1 Rb at 2.71 Å
O ×1 at 0.4285 0.0000 0.2672; neighbours 1 Cr at 1.99 Å, 4 Mg at 2.04–2.11 Å
O ×1 at 0.4298 0.0000 0.7341; neighbours 1 Cr at 1.99 Å, 4 Mg at 2.04–2.11 Å
O ×1 at 0.4585 0.5000 0.0008; neighbours 2 Cr at 2.06 Å, 2 Mg at 2.07 Å, 1 Rb at 2.73 Å
O ×1 at 0.5954 0.5000 0.5006; neighbours 5 Mg at 2.03–2.14 Å
O ×1 at 0.1225 0.0000 0.9996; neighbours 1 Cr at 1.84 Å, 2 Mg at 2.07 Å, 2 Rb at 2.61 Å
O ×1 at 0.9085 0.0000 0.4997; neighbours 5 Mg at 2.00–2.10 Å
Volume 198.2 Å³ per formula unit, formation energy -2.660 eV/atom